# Crystal structures of NaV3H6S2O14 (computed, ±4 kcal/mol)

a) R-3m, 253.7 Å³ per formula unit, energy above the lowest 0.0 kcal/mol; a = 7.257 Å, c = 16.687 Å
   Na: 12 O at 2.72–2.92 Å
   V: 6 O at 1.98–2.05 Å
   H: 1 O at 0.97 Å
   S: 4 O at 1.46–1.48 Å
   O: 0 to 1 S at 1.46–1.48 Å, 0 to 2 V at 1.98–2.05 Å, 0 to 1 Na at 2.72–2.92 Å, 0 to 1 H at 0.97 Å

b) C2/c, 253.7 Å³ per formula unit, energy above the lowest 0.0 kcal/mol; a = 11.888 Å, b = 7.256 Å, c = 12.568 Å, β = 110.6 °
   Na: 12 O at 2.72–2.93 Å
   V: 6 O at 1.97–2.05 Å
   H: 1 O at 0.97 Å
   S: 4 O at 1.46–1.48 Å
   O: 0 to 1 S at 1.46–1.48 Å, 0 to 2 V at 1.97–2.05 Å, 0 to 1 Na at 2.72–2.93 Å, 0 to 1 H at 0.97 Å

* * *

# Crystal structures of NaV4O10 (±10 kJ/mol)

1) Cm, 185.5 Å³ per formula unit, energy above the lowest 0.0 kJ/mol
   Na: 4 O at 2.40 Å
   V: 6 O at 1.59–2.63 Å
   O: 1 to 4 V at 1.59–2.63 Å, 0 to 2 Na at 2.40 Å
2) P-1, 184.4 Å³ per formula unit, energy above the lowest 4.6 kJ/mol
   Na: 5 O at 2.17–2.44 Å
   V: 5 to 6 O at 1.58–2.45 Å
   O: 1 to 4 V at 1.58–2.45 Å, 0 to 2 Na at 2.17–2.44 Å
3) Cmcm, 187.7 Å³ per formula unit, energy above the lowest 6.4 kJ/mol
   Na: 8 O at 2.69 Å
   V: 6 O at 1.60–2.62 Å
   O: 1 to 4 V at 1.60–2.62 Å, 0 to 2 Na at 2.69 Å

* * *

# Crystal structures of NaV5O8 (±2 kcal/mol)

1) C2/m, 151.7 Å³ per formula unit, energy above the lowest 7.3 kcal/mol
   Na: 6 O at 2.24–2.28 Å
   V: 6 O at 1.85–2.12 Å
   O: 3 to 5 V at 1.85–2.12 Å, 0 to 2 Na at 2.24–2.28 Å
2) P4_332, 150.6 Å³ per formula unit, energy above the lowest 0.0 kcal/mol
   Na: 6 O at 2.26 Å
   V: 4 to 6 O at 1.90–2.04 Å
   O: 3 to 4 V at 1.90–2.04 Å, 0 to 1 Na at 2.26 Å
3) C2, 151.9 Å³ per formula unit, energy above the lowest 0.9 kcal/mol
   Na: 6 O at 2.55–3.00 Å
   V: 6 O at 1.92–2.19 Å, 0 to 3 V at 2.74–2.79 Å
   O: 3 to 5 V at 1.92–2.19 Å, 0 to 2 Na at 2.55–3.00 Å
4) C2/c, 152.2 Å³ per formula unit, energy above the lowest 0.8 kcal/mol
   Na: 6 O at 2.49–2.91 Å
   V: 6 O at 1.92–2.19 Å, 0 to 3 V at 2.74–2.79 Å
   O: 3 to 5 V at 1.92–2.19 Å, 0 to 2 Na at 2.49–2.91 Å